Crystal structures (computed, ±1.2 kcal/mol per atom)

GaTa4Te6Se2
Space group Cm (No. 8), 26 atoms in the conventional cell
Cell: a = 13.308 Å, b = 7.703 Å, c = 7.829 Å, β = 125.18 °
Ta ×2 at 0.5987 0.0000 0.8090
Ta ×2 at 0.0924 0.5000 0.3889
Ta ×4 at 0.4005 0.1894 0.3971
Ga ×2 at 0.4903 0.5000 0.9854
Te ×2 at 0.3610 0.5000 0.5819
Te ×2 at 0.3637 0.5000 0.1415
Te ×4 at 0.1336 0.7311 0.1356
Te ×4 at 0.1451 0.2265 0.6480
Se ×2 at 0.8653 0.5000 0.1001
Se ×2 at 0.3702 0.0000 0.6318
Volume 328.0 Å³ per formula unit, formation energy -182 kcal/mol

---

Cs3TlO3
Space group C2/m (No. 12), 28 atoms in the conventional cell
Cell: a = 7.999 Å, b = 12.250 Å, c = 7.298 Å, β = 102.07 °
Cs ×4 at 0.8672 0.5000 0.1567
Cs ×4 at 0.0000 0.8079 0.0000
Cs ×4 at 0.0000 0.7423 0.5000
Tl ×4 at 0.6799 0.5000 0.6517
O ×4 at 0.5966 0.5000 0.3423
O ×8 at 0.8017 0.3565 0.7750
Volume 174.8 Å³ per formula unit, formation energy -209 kcal/mol

---

Ce12Re5C15
Space group P-62m (No. 189), 32 atoms in the conventional cell
Cell: a = 10.905 Å, c = 5.287 Å
Ce ×6 at 0.7275 0.1871 0.5000
Ce ×3 at 0.5784 0.5784 0.0000
Ce ×3 at 0.2041 0.2041 0.0000
Re ×3 at 0.8481 0.8481 0.5000
Re ×2 at 0.6667 0.3333 0.0000
C ×6 at 0.7164 0.1877 0.0000
C ×3 at 0.6712 0.6712 0.5000
C ×3 at 0.5473 0.5473 0.5000
C ×3 at 0.2117 0.2117 0.5000
Volume 544.5 Å³ per formula unit, formation energy -282 kcal/mol
Same arrangement of atoms: Y12Mn5C15, Tb12Re5C15, Y12Re5C15, Er12Re5C15

---

Ca3La3B5O15
Space group P6_3mc (No. 186), 52 atoms in the conventional cell
Cell: a = 10.483 Å, c = 6.359 Å
Ca ×6 at 0.5270 0.0541 0.2610
La ×6 at 0.8438 0.6875 0.5830
B ×2 at 0.0000 0.0000 0.2468
B ×2 at 0.6667 0.3333 0.5976
B ×6 at 0.1987 0.3974 0.5479
O ×6 at 0.5901 0.4099 0.5972
O ×6 at 0.7735 0.5471 0.2460
O ×12 at 0.9282 0.3013 0.9457
O ×6 at 0.9244 0.8488 0.2398
Volume 302.6 Å³ per formula unit, formation energy -2021 kcal/mol